Crystal structure (calculated, ±0.05 eV per atom)

Ga2BiAs
Space group P-4m2 (No. 115), 4 atoms in the conventional cell
Cell: a = 4.206 Å, c = 6.014 Å
Ga ×2 at 0.5000 0.0000 0.2259
Bi ×1 at 0.0000 0.0000 0.5000
As ×1 at 0.5000 0.5000 0.0000
Volume 106.4 Å³ per formula unit, formation energy -0.65 eV per formula unit